Crystal structure (computed, from a machine-learned potential, ±6 kJ/mol per atom)

### NpPa3
Space group P2_1/m (No. 11), 8 atoms in the conventional cell
Cell: a = 6.164 Å, b = 5.341 Å, c = 6.605 Å, β = 117.79 °
Np ×2 at 0.8068 0.2500 0.1109
Pa ×2 at 0.3062 0.2500 0.6176
Pa ×2 at 0.8106 0.2500 0.6148
Pa ×2 at 0.3042 0.2500 0.1117
Volume 96.2 Å³ per formula unit, formation energy 36 kJ/mol

Crystal structures (±0.07 eV per atom)

NpPd3
Space group Pm-3m (No. 221), 4 atoms in the conventional cell
Cell: a = 4.096 Å
Np ×1 at 0.5000 0.5000 0.5000; neighbours 12 Pd at 2.90 Å, 6 Np at 4.10 Å
Pd ×3 at 0.0000 0.5000 0.0000; neighbours 4 Np at 2.90 Å, 8 Pd at 2.90 Å
Volume 68.7 Å³ per formula unit, formation energy -2.80 eV per formula unit
Same arrangement of atoms: ErPd3, URh3, PaRh3, HoGa3

NpPd2Sb
Space group Fm-3m (No. 225), 16 atoms in the conventional cell
Cell: a = 6.788 Å
Np ×4 at 0.0000 0.0000 0.0000; neighbours 8 Pd at 2.94 Å, 6 Sb at 3.39 Å
Sb ×4 at 0.5000 0.0000 0.0000; neighbours 8 Pd at 2.94 Å, 6 Np at 3.39 Å
Pd ×8 at 0.7500 0.2500 0.2500; neighbours 4 Np at 2.94 Å, 4 Sb at 2.94 Å, 6 Pd at 3.39 Å
Volume 78.2 Å³ per formula unit, formation energy -2.75 eV per formula unit
Same arrangement of atoms: Pd2AuTl, ScTaRu2, Ti2TcIr, YbAgAu2